# Relaxed crystal structures (calculated, machine-learned potential, ±3 kJ/mol per atom)

Li2MnVP3O12
Space group P1 (No. 1), 38 atoms in the conventional cell
Cell: a = 8.182 Å, b = 8.194 Å, c = 8.629 Å, α = 62.66 °, β = 88.96 °, γ = 60.78 °
Li ×1 at 0.5842 0.6007 0.6500; neighbours 4 O at 1.85–2.47 Å
Li ×1 at 0.7299 0.9474 0.1304; neighbours 4 O at 1.89–2.17 Å
Li ×1 at 0.3238 0.6004 0.1393; neighbours 4 O at 1.93–2.03 Å
Li ×1 at 0.0106 0.1410 0.0423; neighbours 5 O at 2.02–2.33 Å
Mn ×1 at 0.1472 0.7183 0.4324; neighbours 6 O at 1.87–2.27 Å
Mn ×1 at 0.8651 0.2726 0.5756; neighbours 6 O at 1.88–2.25 Å
V ×1 at 0.6503 0.7085 0.9470; neighbours 6 O at 1.80–1.99 Å
V ×1 at 0.3364 0.3081 0.0486; neighbours 6 O at 1.82–2.00 Å
P ×1 at 0.2557 0.7891 0.7568; neighbours 4 O at 1.49–1.56 Å
P ×1 at 0.9640 0.5091 0.7468; neighbours 4 O at 1.51–1.55 Å
P ×1 at 0.5397 0.2125 0.7477; neighbours 4 O at 1.48–1.57 Å
P ×1 at 0.4561 0.7957 0.2496; neighbours 4 O at 1.50–1.55 Å
P ×1 at 0.0314 0.5051 0.2558; neighbours 4 O at 1.50–1.57 Å
P ×1 at 0.7414 0.2285 0.2391; neighbours 4 O at 1.50–1.56 Å
O ×1 at 0.2308 0.6157 0.9132; neighbours 1 P at 1.55 Å, 1 V at 1.92 Å, 1 Li at 2.03 Å
O ×1 at 0.1282 0.0003 0.7490; neighbours 1 P at 1.49 Å, 1 Mn at 2.05 Å
O ×1 at 0.4743 0.7133 0.7981; neighbours 1 P at 1.56 Å, 1 Li at 1.88 Å, 1 V at 1.92 Å
O ×1 at 0.8311 0.6673 0.8054; neighbours 1 P at 1.52 Å, 1 V at 1.90 Å
O ×1 at 0.1556 0.3209 0.8985; neighbours 1 P at 1.55 Å, 1 V at 1.91 Å, 1 Li at 2.26 Å
O ×1 at 0.5117 0.2645 0.9032; neighbours 1 P at 1.57 Å, 1 V at 1.90 Å, 1 Li at 2.17 Å
O ×1 at 0.2262 0.7910 0.5819; neighbours 1 P at 1.52 Å, 1 Mn at 1.88 Å, 1 Li at 2.47 Å
O ×1 at 0.8673 0.3932 0.7344; neighbours 1 P at 1.54 Å, 2 Li at 1.97–2.33 Å, 1 Mn at 2.03 Å
O ×1 at 0.9922 0.6361 0.5675; neighbours 1 P at 1.51 Å, 1 Mn at 1.87 Å
O ×1 at 0.5387 0.9993 0.8229; neighbours 1 P at 1.56 Å, 1 V at 1.80 Å
O ×1 at 0.7460 0.1510 0.7396; neighbours 1 P at 1.52 Å, 1 Mn at 1.88 Å
O ×1 at 0.3870 0.3932 0.5766; neighbours 1 P at 1.48 Å, 1 Mn at 2.11 Å
O ×1 at 0.5959 0.6104 0.4314; neighbours 1 P at 1.50 Å, 1 Li at 1.85 Å, 1 Mn at 2.25 Å
O ×1 at 0.2424 0.8744 0.2517; neighbours 1 P at 1.54 Å, 1 Mn at 1.94 Å, 1 Li at 2.02 Å
O ×1 at 0.4825 0.9877 0.1868; neighbours 1 P at 1.54 Å, 1 V at 1.96 Å, 1 Li at 1.98 Å
O ×1 at 0.0126 0.3671 0.4344; neighbours 1 P at 1.50 Å, 1 Mn at 1.88 Å
O ×1 at 0.1245 0.6236 0.2666; neighbours 1 P at 1.53 Å, 1 Li at 1.93 Å, 1 Mn at 1.96 Å
O ×1 at 0.7992 0.1926 0.4220; neighbours 1 P at 1.50 Å, 1 Mn at 1.91 Å
O ×1 at 0.4830 0.7219 0.1098; neighbours 1 P at 1.55 Å, 1 Li at 1.94 Å, 1 V at 1.94 Å
O ×1 at 0.8348 0.6848 0.1153; neighbours 1 P at 1.53 Å, 1 Li at 1.96 Å, 1 V at 1.99 Å
O ×1 at 0.1714 0.3517 0.1896; neighbours 1 P at 1.57 Å, 1 V at 1.82 Å
O ×1 at 0.5258 0.3062 0.1932; neighbours 1 P at 1.54 Å, 1 Li at 1.97 Å, 1 V at 2.00 Å
O ×1 at 0.8668 0.0240 0.2278; neighbours 1 P at 1.53 Å, 2 Li at 1.89–2.12 Å, 1 Mn at 2.27 Å
O ×1 at 0.7797 0.3980 0.0906; neighbours 1 P at 1.56 Å, 1 V at 1.91 Å, 1 Li at 2.25 Å
Volume 216.2 Å³ per formula unit, formation energy -4543 kJ/mol

---

Li3MnVP3O12
Space group P1 (No. 1), 80 atoms in the conventional cell
Cell: a = 8.327 Å, b = 8.638 Å, c = 11.842 Å, α = 88.10 °, β = 88.48 °, γ = 88.66 °
Li: neighbours 4 to 6 O at 1.87–2.47 Å
Mn: neighbours 6 O at 1.83–2.36 Å
V: neighbours 6 O at 1.88–2.16 Å
P: neighbours 4 O at 1.50–1.57 Å
O: neighbours 1 P at 1.50–1.57 Å, 0 to 1 V at 1.88–2.16 Å, 0 to 1 Mn at 1.83–2.36 Å, 0 to 2 Li at 1.87–2.47 Å
Volume 212.7 Å³ per formula unit, formation energy -4942 kJ/mol

---

Li12Mn7VP12O48
Space group P1 (No. 1), 160 atoms in the conventional cell
Cell: a = 8.372 Å, b = 12.070 Å, c = 17.142 Å, α = 90.00 °, β = 90.00 °, γ = 91.92 °
Li: neighbours 4 O at 1.90–2.07 Å
Mn: neighbours 6 O at 1.84–2.52 Å
V: neighbours 6 O at 1.90–2.18 Å
P: neighbours 4 O at 1.50–1.56 Å
O: neighbours 1 P at 1.50–1.56 Å, 0 to 1 Mn at 1.84–2.52 Å, 0 to 2 Li at 1.90–2.07 Å, 0 to 1 V at 1.90–2.18 Å
Volume 865.5 Å³ per formula unit, formation energy -19316 kJ/mol